# Relaxed crystal structure (calculated, from a machine-learned potential, ±3 kJ/mol per atom)

### KSrEuWO6
Space group P4_2nm (No. 102), 40 atoms in the conventional cell
Cell: a = 8.309 Å, c = 8.224 Å
K ×4 at 0.0000 0.5000 0.5019; neighbours 12 O at 2.73–3.18 Å
Sr ×2 at 0.0000 0.0000 0.9617; neighbours 8 O at 2.50–2.83 Å
Sr ×2 at 0.5000 0.5000 0.0009; neighbours 12 O at 2.69–3.39 Å
Eu ×4 at 0.7528 0.7528 0.2458; neighbours 6 O at 2.23–2.33 Å
W ×4 at 0.2516 0.2516 0.7492; neighbours 6 O at 1.89–1.95 Å
O ×4 at 0.2123 0.2123 0.9791; neighbours 1 W at 1.95 Å, 1 Eu at 2.23 Å, 2 Sr at 2.50–3.39 Å, 2 K at 2.98 Å
O ×4 at 0.2156 0.7844 0.0239; neighbours 1 W at 1.89 Å, 1 Eu at 2.33 Å, 2 Sr at 2.58–3.35 Å, 2 K at 2.97 Å
O ×8 at 0.2525 0.4768 0.7909; neighbours 1 W at 1.90 Å, 1 Eu at 2.28 Å, 1 Sr at 2.69 Å, 2 K at 2.73–3.18 Å
O ×8 at 0.2591 0.5193 0.2186; neighbours 1 W at 1.95 Å, 1 Eu at 2.27 Å, 2 Sr at 2.69–2.83 Å, 2 K at 2.80–3.18 Å
Volume 142.0 Å³ per formula unit, formation energy -2732 kJ/mol